# Relaxed crystal structure (computed, ±3 kJ/mol per atom)

K4CrN2O10
Space group P2_1/c (No. 14), 68 atoms in the conventional cell
Cell: a = 10.004 Å, b = 11.022 Å, c = 9.678 Å, β = 105.92 °
K ×4 at 0.4205 0.3719 0.3925; neighbours 10 O at 2.73–3.40 Å
K ×4 at 0.1431 0.3766 0.9659; neighbours 9 O at 2.63–3.17 Å
K ×4 at 0.1361 0.8859 0.9681; neighbours 8 O at 2.66–3.02 Å
K ×4 at 0.5974 0.1261 0.6137; neighbours 10 O at 2.76–3.13 Å
Cr ×4 at 0.7054 0.1154 0.3086; neighbours 4 O at 1.65 Å
N ×4 at 0.9952 0.8574 0.2302; neighbours 3 O at 1.25 Å
N ×4 at 0.6490 0.8713 0.7970; neighbours 3 O at 1.25 Å
O ×4 at 0.3512 0.3721 0.8325; neighbours 1 N at 1.25 Å, 4 K at 2.74–3.13 Å
O ×4 at 0.1251 0.9018 0.6552; neighbours 1 Cr at 1.65 Å, 3 K at 2.63–3.09 Å
O ×4 at 0.6397 0.1172 0.1326; neighbours 1 Cr at 1.65 Å, 4 K at 2.68–2.86 Å
O ×4 at 0.3567 0.2726 0.6411; neighbours 1 N at 1.25 Å, 4 K at 2.83–2.97 Å
O ×4 at 0.9185 0.8711 0.1041; neighbours 1 N at 1.26 Å, 4 K at 2.78–3.40 Å
O ×4 at 0.3467 0.0311 0.1367; neighbours 1 N at 1.25 Å, 4 K at 2.79–2.99 Å
O ×4 at 0.0419 0.2869 0.1866; neighbours 1 N at 1.25 Å, 3 K at 2.75–3.17 Å
O ×4 at 0.3613 0.5000 0.1239; neighbours 1 Cr at 1.65 Å, 4 K at 2.67–2.87 Å
O ×4 at 0.3356 0.7568 0.6243; neighbours 1 Cr at 1.65 Å, 4 K at 2.66–2.88 Å
O ×4 at 0.8925 0.4138 0.2308; neighbours 1 N at 1.25 Å, 3 K at 2.89–3.02 Å
Volume 256.6 Å³ per formula unit, formation energy -2417 kJ/mol